Crystal structures of MgMoP2O7 (computed, ±7 kJ/mol)

1) C2, 125.7 Å³ per formula unit, energy above the lowest 0.0 kJ/mol; a = 6.753 Å, b = 8.475 Å, c = 4.532 Å, β = 104.3 °
   Mg: 6 O at 2.00–2.21 Å
   Mo: 4 O at 2.17–2.18 Å
   P: 4 O at 1.49–1.60 Å
   O: 1 to 2 P at 1.49–1.60 Å, 0 to 1 Mo at 2.17–2.18 Å, 0 to 1 Mg at 2.00–2.21 Å
2) P1, 145.2 Å³ per formula unit, energy above the lowest 168.9 kJ/mol; a = 4.712 Å, b = 6.002 Å, c = 6.125 Å, α = 103.3 °, β = 108.4 °, γ = 108.3 °
   Mg: 5 O at 2.00–2.26 Å
   Mo: 5 O at 2.08–2.73 Å
   P: 4 O at 1.49–1.63 Å
   O: 1 to 2 P at 1.49–1.63 Å, 0 to 1 Mo at 2.08–2.73 Å, 0 to 1 Mg at 2.00–2.26 Å
3) P1, 140.9 Å³ per formula unit, energy above the lowest 148.0 kJ/mol; a = 4.852 Å, b = 5.169 Å, c = 5.901 Å, α = 105.8 °, β = 91.3 °, γ = 97.4 °
   Mg: 6 O at 2.00–2.29 Å
   Mo: 6 O at 2.14–2.74 Å
   P: 4 O at 1.49–1.62 Å
   O: 1 to 2 P at 1.49–1.62 Å, 0 to 1 Mg at 2.00–2.29 Å, 0 to 1 Mo at 2.14–2.74 Å

* * *

Crystal structures of MgMoW2Se2S4 (±6 kJ/mol)

A) Cm, 283.8 Å³ per formula unit, relative energy 21.1 kJ/mol; a = 5.528 Å, b = 3.192 Å, c = 32.226 Å, β = 93.3 °
   Mg: 1 S at 2.75 Å, 1 Se at 2.85 Å
   Mo: 6 Se at 2.50 Å
   W: 6 S at 2.41 Å
   Se: 3 Mo at 2.50 Å, 0 to 1 Mg at 2.85 Å
   S: 3 W at 2.41 Å, 0 to 1 Mg at 2.75 Å

B) Cm, 286.6 Å³ per formula unit, relative energy 21.1 kJ/mol; a = 5.527 Å, b = 3.191 Å, c = 32.527 Å, β = 92.4 °
   Mg: 1 S at 2.74 Å, 1 Se at 2.85 Å
   Mo: 6 Se at 2.51 Å
   W: 6 S at 2.41 Å
   Se: 3 Mo at 2.51 Å, 0 to 1 Mg at 2.85 Å
   S: 3 W at 2.41 Å, 0 to 1 Mg at 2.74 Å

C) P-6m2, 187.9 Å³ per formula unit, relative energy 0.0 kJ/mol; a = 3.193 Å, c = 21.279 Å
   Mg: 2 S at 2.75 Å
   Mo: 6 Se at 2.51 Å
   W: 6 S at 2.41 Å
   Se: 3 Mo at 2.51 Å
   S: 3 W at 2.41 Å, 0 to 1 Mg at 2.75 Å

* * *

Crystal structures of MgMoW3Te2Se4S2 (±8 kJ/mol)

a) Cm, 375.5 Å³ per formula unit, energy above the lowest 20.9 kJ/mol; a = 5.715 Å, b = 3.299 Å, c = 39.870 Å, β = 92.8 °
   Mg: 1 S at 2.72 Å, 1 Se at 2.90 Å
   Te: 3 Mo at 2.68 Å, 6 Te at 3.30 Å
   Mo: 6 Te at 2.68 Å, 6 Mo at 3.30 Å
   W: 0 to 6 S at 2.43 Å, 0 to 6 Se at 2.53 Å
   Se: 3 W at 2.53 Å, 0 to 1 Mg at 2.90 Å
   S: 3 W at 2.43 Å, 0 to 1 Mg at 2.72 Å

b) Cm, 271.9 Å³ per formula unit, energy above the lowest 0.0 kJ/mol; a = 5.704 Å, b = 3.292 Å, c = 29.028 Å, β = 93.8 °
   Mg: 1 Se at 2.91 Å, 1 Te at 3.09 Å
   Te: 3 Mo at 2.68 Å, 0 to 1 Mg at 3.09 Å, 6 Te at 3.29 Å
   Mo: 6 Te at 2.68 Å, 6 Mo at 3.29 Å
   W: 0 to 6 S at 2.44 Å, 0 to 6 Se at 2.53 Å
   Se: 3 W at 2.53 Å, 0 to 1 Mg at 2.91 Å
   S: 3 W at 2.44 Å

c) P1, 376.4 Å³ per formula unit, energy above the lowest 20.9 kJ/mol; a = 3.298 Å, b = 3.299 Å, c = 39.984 Å, α = 90.0 °, β = 92.3 °, γ = 120.0 °
   Mg: 1 S at 2.72 Å, 1 Se at 2.90 Å
   Te: 3 Mo at 2.68 Å, 6 Te at 3.30 Å
   Mo: 6 Te at 2.68 Å, 6 Mo at 3.30 Å
   W: 0 to 6 S at 2.43 Å, 0 to 6 Se at 2.53 Å
   Se: 3 W at 2.53 Å, 0 to 1 Mg at 2.90 Å
   S: 3 W at 2.43 Å, 0 to 1 Mg at 2.72 Å

d) P1, 357.8 Å³ per formula unit, energy above the lowest 20.9 kJ/mol; a = 3.299 Å, b = 3.299 Å, c = 37.972 Å, α = 89.1 °, β = 88.2 °, γ = 60.0 °
   Mg: 1 S at 2.71 Å, 1 Se at 2.90 Å
   Te: 3 Mo at 2.68 Å, 6 Te at 3.30 Å
   Mo: 6 Te at 2.68 Å, 6 Mo at 3.30 Å
   W: 0 to 6 S at 2.43 Å, 0 to 6 Se at 2.53 Å
   Se: 3 W at 2.53 Å, 0 to 1 Mg at 2.90 Å
   S: 3 W at 2.43 Å, 0 to 1 Mg at 2.71 Å

* * *

Crystal structures of MgN2O12 (±2 kcal/mol)

A) P2_1, 203.4 Å³ per formula unit, energy above the lowest 57.0 kcal/mol; a = 5.012 Å, b = 9.090 Å, c = 8.967 Å, β = 95.2 °
   Mg: 6 O at 2.04–2.15 Å
   N: 3 O at 1.20–1.28 Å
   O: 0 to 2 O at 1.24–1.29 Å, 0 to 1 Mg at 2.04–2.15 Å, 0 to 1 N at 1.20–1.28 Å
B) P1, 224.5 Å³ per formula unit, energy above the lowest 0.0 kcal/mol; a = 7.121 Å, b = 7.626 Å, c = 8.633 Å, α = 92.9 °, β = 104.6 °, γ = 96.7 °
   Mg: 6 O at 2.03–2.37 Å
   N: 3 O at 1.19–1.32 Å
   O: 0 to 1 O at 1.20 Å, 0 to 2 Mg at 2.03–2.37 Å, 0 to 1 N at 1.19–1.32 Å